# Crystal structures (calculated, machine-learned potential, ±0.05 eV per atom)

### Lu3In
Space group Pm-3m (No. 221), 4 atoms in the conventional cell
Cell: a = 4.708 Å
Lu ×3; neighbours 4 In at 3.33 Å, 8 Lu at 3.33 Å
In ×1; neighbours 12 Lu at 3.33 Å
Volume 104.3 Å³ per formula unit, formation energy -1.19 eV per formula unit

---

### LuIn2
Space group Cmmm (No. 65), 12 atoms in the conventional cell
Cell: a = 4.492 Å, b = 13.812 Å, c = 4.532 Å
Lu ×4; neighbours 10 In at 3.11–3.25 Å, 7 Lu at 3.43–4.53 Å
In ×4; neighbours 6 In at 3.04–3.32 Å, 6 Lu at 3.20–3.25 Å
In ×2; neighbours 4 Lu at 3.11 Å, 8 In at 3.19–3.32 Å
In ×2; neighbours 4 Lu at 3.13 Å, 8 In at 3.19–3.31 Å
Volume 70.3 Å³ per formula unit, formation energy -1.46 eV per formula unit

---

### Lu3In
Space group P6_3/mmc (No. 194), 8 atoms in the conventional cell
Cell: a = 6.698 Å, c = 5.412 Å
Lu ×6; neighbours 8 Lu at 3.30–3.40 Å, 4 In at 3.31–3.35 Å
In ×2; neighbours 12 Lu at 3.31–3.35 Å
Volume 105.2 Å³ per formula unit, formation energy -1.22 eV per formula unit

---

### NdLuIn2
Space group Fm-3m (No. 225), 16 atoms in the conventional cell
Cell: a = 7.468 Å
Nd ×4; neighbours 8 In at 3.23 Å, 6 Lu at 3.73 Å
Lu ×4; neighbours 8 In at 3.23 Å, 6 Nd at 3.73 Å
In ×8; neighbours 4 Lu at 3.23 Å, 4 Nd at 3.23 Å
Volume 104.1 Å³ per formula unit, formation energy -2.24 eV per formula unit

---

### Lu2Ni2In
Space group Cmmm (No. 65), 10 atoms in the conventional cell
Cell: a = 3.880 Å, b = 13.821 Å, c = 3.551 Å
Lu ×4; neighbours 6 Ni at 2.76–2.88 Å, 4 In at 3.25 Å, 7 Lu at 3.55–3.88 Å
In ×2; neighbours 2 Ni at 2.73 Å, 8 Lu at 3.25 Å
Ni ×4; neighbours 2 Ni at 2.42 Å, 1 In at 2.73 Å, 6 Lu at 2.76–2.88 Å
Volume 95.2 Å³ per formula unit, formation energy -2.87 eV per formula unit

---

### Lu2Ni2In
Space group P4/mbm (No. 127), 10 atoms in the conventional cell
Cell: a = 7.245 Å, c = 3.541 Å
Lu ×4; neighbours 6 Ni at 2.75–2.80 Å, 4 In at 3.21 Å, 7 Lu at 3.54–3.79 Å
In ×2; neighbours 4 Ni at 2.88 Å, 8 Lu at 3.21 Å, 2 In at 3.54 Å
Ni ×4; neighbours 1 Ni at 2.49 Å, 6 Lu at 2.75–2.80 Å, 2 In at 2.88 Å
Volume 92.9 Å³ per formula unit, formation energy -2.81 eV per formula unit

---

### Lu10Ni9In20
Space group P4/nmm (No. 129), 78 atoms in the conventional cell
Cell: a = 13.055 Å, c = 8.995 Å
Lu ×2; neighbours 4 Ni at 2.93 Å, 8 In at 3.19–3.25 Å, 5 Lu at 3.85–4.22 Å
Lu ×2; neighbours 4 Ni at 2.94 Å, 8 In at 3.20–3.26 Å, 5 Lu at 3.67–4.22 Å
Lu ×8; neighbours 4 Ni at 2.82–3.58 Å, 9 In at 3.02–3.28 Å, 3 Lu at 3.67–3.89 Å
Lu ×8; neighbours 4 Ni at 2.94–3.48 Å, 10 In at 3.11–3.57 Å, 4 Lu at 3.85–4.50 Å
In ×8; neighbours 3 Ni at 2.65–2.85 Å, 5 In at 2.97–3.53 Å, 4 Lu at 3.04–3.11 Å
In ×8; neighbours 2 Ni at 2.70 Å, 6 In at 2.93–3.40 Å, 4 Lu at 3.15–3.18 Å
In ×8; neighbours 3 Ni at 2.71–2.92 Å, 5 In at 3.07–3.20 Å, 5 Lu at 3.14–3.26 Å
In ×8; neighbours 3 Ni at 2.66–2.78 Å, 6 Lu at 3.02–3.29 Å, 4 In at 3.21–3.45 Å
In ×8; neighbours 2 Ni at 2.60 Å, 6 In at 2.93–3.12 Å, 4 Lu at 3.28–3.57 Å
Ni ×2; neighbours 8 In at 2.60–2.85 Å, 4 Lu at 3.58 Å
Ni ×8; neighbours 6 In at 2.61–2.92 Å, 4 Lu at 2.93–3.32 Å
Ni ×8; neighbours 5 In at 2.65–2.78 Å, 5 Lu at 2.82–3.48 Å
Volume 766.5 Å³ per formula unit, formation energy -20.74 eV per formula unit

---

### LuNi4In
Space group F-43m (No. 216), 24 atoms in the conventional cell
Cell: a = 6.950 Å
Lu ×4; neighbours 12 Ni at 2.88 Å, 4 In at 3.01 Å
In ×4; neighbours 12 Ni at 2.88 Å, 4 Lu at 3.01 Å
Ni ×16; neighbours 6 Ni at 2.44–2.47 Å, 3 In at 2.88 Å, 3 Lu at 2.88 Å
Volume 83.9 Å³ per formula unit, formation energy -2.65 eV per formula unit

* * *

# Crystal structures (±0.05 eV/atom)

### Lu5Ni2In4
Space group Pbam (No. 55), 22 atoms in the conventional cell
Cell: a = 7.768 Å, b = 17.502 Å, c = 3.483 Å
Lu ×4 at 0.3813 0.0862 0.5000; neighbours 2 Ni at 2.69 Å, 6 In at 3.08–3.30 Å, 6 Lu at 3.32–3.74 Å
Lu ×4 at 0.2544 0.2789 0.5000; neighbours 4 Ni at 2.83 Å, 6 In at 3.16–3.26 Å, 7 Lu at 3.48–4.32 Å
Lu ×2 at 0.0000 0.0000 0.5000; neighbours 8 In at 3.12–3.23 Å, 6 Lu at 3.32–4.32 Å
In ×4 at 0.7053 0.0692 0.0000; neighbours 1 Ni at 2.86 Å, 8 Lu at 3.08–3.30 Å, 3 In at 3.20–3.48 Å
In ×4 at 0.9268 0.8482 0.0000; neighbours 2 Ni at 2.77–3.20 Å, 8 Lu at 3.16–3.26 Å, 3 In at 3.20–3.48 Å
Ni ×4 at 0.4728 0.1960 0.0000; neighbours 6 Lu at 2.69–2.83 Å, 3 In at 2.77–3.20 Å
Volume 236.8 Å³ per formula unit, formation energy −0.599 eV/atom

### LuInO6
Space group C2/m (No. 12), 32 atoms in the conventional cell
Cell: a = 9.855 Å, b = 7.292 Å, c = 7.287 Å, β = 132.29 °
Lu ×4 at 0.7500 0.2500 0.5000; neighbours 6 O at 2.22 Å
In ×4 at 0.7500 0.7500 0.0000; neighbours 6 O at 2.14–2.17 Å
O ×4 at 0.3110 0.0000 0.3929; neighbours 1 O at 1.47 Å, 2 Lu at 2.22 Å
O ×4 at 0.8347 0.5000 0.2144; neighbours 1 O at 1.47 Å, 2 In at 2.17 Å
O ×8 at 0.0126 0.1007 0.6913; neighbours 1 O at 1.47 Å, 1 In at 2.15 Å, 1 Lu at 2.23 Å
O ×8 at 0.4006 0.1811 0.8950; neighbours 1 O at 1.46 Å, 1 In at 2.14 Å, 1 Lu at 2.23 Å
Volume 96.8 Å³ per formula unit, formation energy −1.337 eV/atom